Crystal structure (computed, ±0.03 eV/atom)

### Mg2V3O8
Space group P31c (No. 159), 26 atoms in the conventional cell
Cell: a = 5.794 Å, c = 9.405 Å
Mg ×2 at 0.6667 0.3333 0.0153; neighbours 6 O at 2.07–2.09 Å
Mg ×2 at 0.6667 0.3333 0.4290; neighbours 4 O at 1.94–1.97 Å
V ×6 at 0.6767 0.8158 0.2453; neighbours 6 O at 1.74–2.06 Å, 2 V at 2.82 Å
O ×6 at 0.8520 0.1771 0.1418; neighbours 2 V at 1.74–2.06 Å, 1 Mg at 2.09 Å
O ×6 at 0.5053 0.4724 0.8643; neighbours 2 Mg at 1.94–2.07 Å, 2 V at 1.94–2.01 Å
O ×2 at 0.0000 0.0000 0.3569; neighbours 3 V at 1.94 Å
O ×2 at 0.3333 0.6667 0.1380; neighbours 1 Mg at 1.97 Å, 3 V at 2.00 Å
Volume 136.7 Å³ per formula unit, formation energy -2.688 eV/atom